Average Li voltages between lowest structures, 0 K (computed, ±0.15 V)

| composition without Li | step | Li per unit of it | voltage against Li metal (V) |
| --- | --- | --- | --- |
| Mo4P7O24 | Mo4P7O24 to LiMo4P7O24 | 0 to 1 | 2.61 |
| Mo4P9O32 | Li3Mo4P9O32 to Li7Mo4P9O32 | 3 to 7 | 3.07 |
| NaMnCPO7 | NaMnCPO7 to NaLiMnCPO7 | 0 to 1 | 4.38 |
| NaMnCPO7 | NaLiMnCPO7 to NaLi2MnCPO7 | 1 to 2 | 3.77 |
| NaMnP2O7 | NaMnP2O7 to NaLiMnP2O7 | 0 to 1 | 3.83 |

* * *

Average Li voltages between lowest structures, 0 K (±0.2 V)

composition without Li,step,Li per unit of it,voltage against Li metal (V)
Na5Ni2C2P2O14,Na5Ni2C2P2O14 to Na5LiNi2C2P2O14,0 to 1,4.54
Na5Ti5O14,Na5Li3Ti5O14 to Na5Li4Ti5O14,3 to 4,1.40

* * *

Average Li voltages between lowest structures, 0 K (±0.7 V)

composition without Li,step,Li per unit of it,voltage against Li metal (V)
Na9Fe10Si20O60,Na9Fe10Si20O60 to Na9LiFe10Si20O60,0 to 1,5.76

* * *

Average Li voltages between lowest structures, 0 K (±0.16 V)

composition without Li  step                      Li per unit of it  voltage against Li metal (V)
NiCr3O8                 Li2NiCr3O8 to Li3NiCr3O8  2 to 3             3.54
NiCr3O8                 Li3NiCr3O8 to Li4NiCr3O8  3 to 4             3.42

* * *

composition without Li,step,Li per unit of it,voltage against Li metal (V)
NiFe3O8,Li3NiFe3O8 to Li4NiFe3O8,3 to 4,3.57
NiFe3P6O24,Li6NiFe3P6O24 to Li7NiFe3P6O24,6 to 7,4.66
NiLa4O8,NiLa4O8 to LiNiLa4O8,0 to 1,4.33

* * *

composition without Li: NiTiO4, NiTi2P2O10, NiVO4, NiV2O6, NiV3O8, NiV3O8, NiV3P6O24
step: LiNiTiO4 to Li2NiTiO4, NiTi2P2O10 to LiNiTi2P2O10, LiNiVO4 to Li2NiVO4, NiV2O6 to Li3NiV2O6, NiV3O8 to Li2NiV3O8, Li2NiV3O8 to Li4NiV3O8, Li6NiV3P6O24 to Li7NiV3P6O24
Li per unit of it: 1 to 2, 0 to 1, 1 to 2, 0 to 3, 0 to 2, 2 to 4, 6 to 7
voltage against Li metal (V): 3.68, 2.19, 2.28, 2.71, 3.00, 2.62, 3.62
± (V): 0.13, 0.16, 0.13, 0.12, 0.13, 0.13, 0.3